## Relaxed crystal structure (computed, from a machine-learned potential, ±0.05 eV per atom)

### Mg3Si4
Space group P1 (No. 1), 14 atoms in the conventional cell
Cell: a = 6.474 Å, b = 6.590 Å, c = 6.799 Å, α = 70.08 °, β = 75.50 °, γ = 87.38 °
Mg ×1 at 0.9717 0.3172 0.4897; neighbours 7 Si at 2.63–3.09 Å, 5 Mg at 3.06–3.41 Å
Mg ×1 at 0.3651 0.5484 0.5777; neighbours 6 Si at 2.70–3.10 Å, 3 Mg at 3.17–3.34 Å
Mg ×1 at 0.3021 0.6585 0.0331; neighbours 4 Si at 2.70–3.10 Å, 3 Mg at 3.07–3.41 Å
Mg ×1 at 0.9377 0.8626 0.8252; neighbours 5 Si at 2.60–2.92 Å, 4 Mg at 3.06–3.26 Å
Mg ×1 at 0.6484 0.9575 0.5143; neighbours 8 Si at 2.69–3.01 Å, 4 Mg at 3.06–3.32 Å
Mg ×1 at 0.0723 0.1341 0.0992; neighbours 6 Si at 2.77–3.14 Å, 3 Mg at 3.19–3.32 Å
Si ×1 at 0.6069 0.1622 0.8098; neighbours 3 Si at 2.38–2.42 Å, 4 Mg at 2.73–3.09 Å
Si ×1 at 0.6833 0.5204 0.8035; neighbours 3 Si at 2.42–2.47 Å, 5 Mg at 2.83–3.09 Å
Si ×1 at 0.4786 0.9282 0.1737; neighbours 3 Si at 2.38–2.50 Å, 4 Mg at 2.70–2.98 Å
Si ×1 at 0.3751 0.2279 0.3063; neighbours 3 Si at 2.43 Å, 4 Mg at 2.73–2.91 Å
Si ×1 at 0.2901 0.1148 0.6992; neighbours 2 Si at 2.42–2.44 Å, 6 Mg at 2.66–3.10 Å
Si ×1 at 0.7984 0.7164 0.2431; neighbours 3 Si at 2.40–2.50 Å, 5 Mg at 2.60–3.10 Å
Si ×1 at 0.9906 0.7092 0.5039; neighbours 2 Si at 2.40–2.47 Å, 5 Mg at 2.63–3.14 Å
Si ×1 at 0.7332 0.3959 0.1678; neighbours 3 Si at 2.41–2.43 Å, 3 Mg at 2.78–3.01 Å
Volume 131.9 Å³ per formula unit, formation energy 0.76 eV per formula unit